## Median bond lengths in relaxed crystals (calculated)

Tm–Se: neighbours 6; average length, median 2.81 Å; average length, middle 80% 2.78–2.87 Å; crystals 27; example Tm23Se32.

* * *

## Relaxed crystal structures (±5 kJ/mol per atom)

### CuTmSe2
Space group P3m1 (No. 156), 4 atoms in the conventional cell
Cell: a = 4.043 Å, c = 6.358 Å
Tm ×1 at 0.6667 0.3333 0.7999
Cu ×1 at 0.3333 0.6667 0.1883
Se ×1 at 0.0000 0.0000 0.0647
Se ×1 at 0.3333 0.6667 0.5680
Volume 90.0 Å³ per formula unit, formation energy -557 kJ/mol

### Dy6V4Al43
Space group P6_3/mcm (No. 193), 106 atoms in the conventional cell
Cell: a = 10.905 Å, c = 17.611 Å
Dy ×12 at 0.0000 0.4707 0.0957
Al ×12 at 0.5963 0.4511 0.2500
Al ×12 at 0.0000 0.8435 0.6154
Al ×12 at 0.4941 0.2470 0.0000
Al ×6 at 0.0000 0.8539 0.2500
Al ×8 at 0.6667 0.3333 0.1266
Al ×12 at 0.0000 0.7472 0.0295
Al ×24 at 0.3929 0.2337 0.1643
V ×2 at 0.0000 0.0000 0.0000
V ×6 at 0.0000 0.2680 0.2500
Volume 906.9 Å³ per formula unit, formation energy -1733 kJ/mol